## Relaxed crystal structures (computed, ±0.07 eV/atom)

Th3SiGe
Space group Cmmm (No. 65), 20 atoms in the conventional cell
Cell: a = 11.063 Å, b = 11.124 Å, c = 4.163 Å
Th ×4 at 0.2500 0.2500 0.5000
Th ×4 at 0.0000 0.1762 0.0000
Th ×4 at 0.3187 0.0000 0.0000
Si ×4 at 0.3851 0.5000 0.5000
Ge ×4 at 0.5000 0.1191 0.5000
Volume 128.1 Å³ per formula unit, formation energy -0.781 eV/atom

Y3Cd
Space group Pm-3m (No. 221), 4 atoms in the conventional cell
Cell: a = 4.840 Å
Y ×3 at 0.5000 0.0000 0.0000
Cd ×1 at 0.5000 0.5000 0.5000
Volume 113.4 Å³ per formula unit, formation energy -0.090 eV/atom
Same arrangement of atoms: RhPt3, KAc3, In3Sn, Ho3Zr

YErAg2
Space group Fm-3m (No. 225), 16 atoms in the conventional cell
Cell: a = 7.167 Å
Y ×4 at 0.0000 0.0000 0.5000
Er ×4 at 0.0000 0.5000 0.5000
Ag ×8 at 0.2500 0.7500 0.7500
Volume 92.0 Å³ per formula unit, formation energy -0.295 eV/atom
Same arrangement of atoms: ScHfPd2, LiRh2As, ZrPd2Sn, MnCu2Sn

Ca2LaF7
Space group P3m1 (No. 156), 10 atoms in the conventional cell
Cell: a = 3.986 Å, c = 9.719 Å
Ca ×1 at 0.0000 0.0000 0.3311
Ca ×1 at 0.6667 0.3333 0.6460
La ×1 at 0.3333 0.6667 0.9994
F ×1 at 0.6667 0.3333 0.4142
F ×1 at 0.6667 0.3333 0.1285
F ×1 at 0.3333 0.6667 0.2593
F ×1 at 0.3333 0.6667 0.7347
F ×1 at 0.0000 0.0000 0.5716
F ×1 at 0.0000 0.0000 0.0218
F ×1 at 0.6667 0.3333 0.8768
Volume 133.8 Å³ per formula unit, formation energy -4.256 eV/atom

CrP2O7
Space group P1 (No. 1), 10 atoms in the conventional cell
Cell: a = 4.429 Å, b = 4.985 Å, c = 5.013 Å, α = 100.24 °, β = 97.57 °, γ = 98.13 °
Cr ×1 at 0.0039 0.1160 0.8855
P ×1 at 0.4140 0.6688 0.7374
P ×1 at 0.5882 0.2601 0.3325
O ×1 at 0.7289 0.1494 0.5704
O ×1 at 0.1804 0.8557 0.6718
O ×1 at 0.7108 0.8119 0.9253
O ×1 at 0.8155 0.3285 0.1414
O ×1 at 0.5004 0.5534 0.4479
O ×1 at 0.2890 0.0736 0.1905
O ×1 at 0.2690 0.4291 0.8508
Volume 106.4 Å³ per formula unit, formation energy -2.261 eV/atom

Li9Co5Mn2O16
Space group C2 (No. 5), 64 atoms in the conventional cell
Cell: a = 9.927 Å, b = 11.215 Å, c = 4.863 Å, β = 109.33 °
Li ×4 at 0.2632 0.3725 0.0209
Li ×4 at 0.7648 0.7513 0.4987
Li ×4 at 0.7534 0.6264 0.0014
Li ×4 at 0.7408 0.4996 0.5063
Li ×2 at 0.0000 0.8719 0.5000
Mn ×2 at 0.0000 0.9963 0.0000
Mn ×2 at 0.0000 0.3754 0.5000
Co ×2 at 0.0000 0.5005 0.0000
Co ×2 at 0.0000 0.7507 0.0000
Co ×2 at 0.0000 0.2496 0.0000
Co ×2 at 0.0000 0.6264 0.5000
Co ×2 at 0.0000 0.1245 0.5000
O ×4 at 0.8846 0.8780 0.7757
O ×4 at 0.8899 0.3746 0.7556
O ×4 at 0.8857 0.7424 0.2493
O ×4 at 0.8910 0.2519 0.2590
O ×4 at 0.8922 0.6237 0.7605
O ×4 at 0.8909 0.1264 0.7572
O ×4 at 0.8904 0.4971 0.2588
O ×4 at 0.3860 0.5085 0.2450
Volume 255.4 Å³ per formula unit, formation energy -1.909 eV/atom

InH
Space group P6/mmm (No. 191), 2 atoms in the conventional cell
Cell: a = 3.057 Å, c = 3.840 Å
In ×1 at 0.0000 0.0000 0.5000
H ×1 at 0.0000 0.0000 0.0000
Volume 31.1 Å³ per formula unit, formation energy 0.314 eV/atom
Same arrangement of atoms: GaH, CoBr

Cs2CuScCl6
Space group Fm-3m (No. 225), 40 atoms in the conventional cell
Cell: a = 10.118 Å
Cs ×8 at 0.2500 0.7500 0.2500
Sc ×4 at 0.5000 0.5000 0.0000
Cu ×4 at 0.5000 0.0000 0.0000
Cl ×24 at 0.2456 0.0000 0.0000
Volume 259.0 Å³ per formula unit, formation energy -2.127 eV/atom
Same arrangement of atoms: Ba2LaUO6, Rb2NaPrCl6, MgPb2ReO6, HfTiSn2O6